## Crystal structures (computed, machine-learned potential, ±0.03 eV per atom)

Rb2LiAsF6
Space group Fm-3m (No. 225), 40 atoms in the conventional cell
Cell: a = 8.310 Å
Rb ×8; neighbours 12 F at 2.94 Å
Li ×4; neighbours 6 F at 2.11 Å
As ×4; neighbours 6 F at 2.04 Å
F ×24; neighbours 1 As at 2.04 Å, 1 Li at 2.11 Å, 4 Rb at 2.94 Å
Volume 143.4 Å³ per formula unit, formation energy -26.80 eV per formula unit
Same arrangement of atoms: Sr2TbWO6, K2GaAuCl6, Sr2CaWO6, Sr2ZrTiO6

LiMnPO4
Space group P31c (No. 159), 42 atoms in the conventional cell
Cell: a = 7.419 Å, c = 9.559 Å
Li ×6; neighbours 4 O at 1.92–1.97 Å
Mn ×6; neighbours 5 O at 2.07–2.30 Å
P ×2; neighbours 4 O at 1.53–1.57 Å
P ×2; neighbours 4 O at 1.53 Å
P ×2; neighbours 4 O at 1.53–1.55 Å
O ×6; neighbours 1 P at 1.54 Å, 1 Li at 1.93 Å, 1 Mn at 2.07 Å
O ×6; neighbours 1 P at 1.53 Å, 1 Li at 1.97 Å, 1 Mn at 2.12 Å
O ×6; neighbours 1 P at 1.53 Å, 1 Li at 1.96 Å, 1 Mn at 2.09 Å
O ×2; neighbours 1 P at 1.57 Å, 3 Mn at 2.25 Å
O ×2; neighbours 1 P at 1.55 Å, 3 Mn at 2.30 Å
O ×2; neighbours 1 P at 1.53 Å, 3 Li at 1.92 Å
Volume 75.9 Å³ per formula unit, formation energy -17.96 eV per formula unit
Same arrangement of atoms: LiNiPO4, LiCrPO4, LiCoPO4, LiFePO4